Crystal structure (calculated, from a machine-learned potential, ±5 kJ/mol per atom)

Mg6FeSi
Space group Amm2 (No. 38), 16 atoms in the conventional cell
Cell: a = 4.814 Å, b = 6.059 Å, c = 10.474 Å
Mg ×4 at 0.5000 0.2512 0.4166
Mg ×4 at 0.0000 0.2446 0.5862
Mg ×2 at 0.0000 0.0000 0.8267
Mg ×2 at 0.0000 0.0000 0.3292
Fe ×2 at 0.5000 0.0000 0.6682
Si ×2 at 0.5000 0.0000 0.1689
Volume 152.8 Å³ per formula unit, formation energy 132 kJ/mol

---

Crystal structures (±1.2 kcal/mol per atom)

### Na7Sc2Hf2Si3P3O24
Space group P1 (No. 1), 123 atoms in the conventional cell
Cell: a = 9.041 Å, b = 9.043 Å, c = 21.878 Å, α = 89.48 °, β = 89.72 °, γ = 60.11 °
Na: neighbours 6 to 8 O at 2.38–3.05 Å
Hf: neighbours 6 O at 2.00–2.16 Å
Sc: neighbours 6 O at 1.98–2.23 Å
Si: neighbours 4 O at 1.61–1.64 Å
P: neighbours 4 O at 1.52–1.55 Å
O: neighbours 0 to 1 P at 1.52–1.55 Å, 0 to 1 Hf at 2.00–2.16 Å, 0 to 3 Na at 2.38–3.05 Å, 0 to 1 Si at 1.61–1.64 Å, 0 to 1 Sc at 1.98–2.23 Å
Volume 516.9 Å³ per formula unit, formation energy -2887 kcal/mol

### NiAcO3
Space group Pm-3m (No. 221), 5 atoms in the conventional cell
Cell: a = 3.867 Å
Ac ×1; neighbours 12 O at 2.73 Å
Ni ×1; neighbours 6 O at 1.93 Å
O ×3; neighbours 2 Ni at 1.93 Å, 4 Ac at 2.73 Å
Volume 57.8 Å³ per formula unit, formation energy -287 kcal/mol

### RbH3Se2O6
Space group P1 (No. 1), 48 atoms in the conventional cell
Cell: a = 5.920 Å, b = 6.149 Å, c = 25.365 Å, α = 90.01 °, β = 90.26 °, γ = 90.08 °
Rb ×1; neighbours 7 O at 2.80–3.61 Å
Rb ×1; neighbours 7 O at 2.80–3.62 Å
Rb ×1; neighbours 7 O at 2.80–3.62 Å
Rb ×1; neighbours 7 O at 2.80–3.61 Å
H ×1; neighbours 1 O at 0.97 Å
H ×1; neighbours 1 O at 0.97 Å
H ×1; neighbours 1 O at 0.97 Å
H ×1; neighbours 1 O at 0.97 Å
H ×1; neighbours 1 O at 1.01 Å
H ×1; neighbours 1 O at 1.01 Å
H ×1; neighbours 1 O at 1.01 Å
H ×1; neighbours 1 O at 1.01 Å
H ×1; neighbours 1 O at 1.01 Å
H ×1; neighbours 1 O at 1.01 Å
H ×1; neighbours 1 O at 1.01 Å
H ×1; neighbours 1 O at 1.01 Å
Se ×1; neighbours 3 O at 1.61–1.80 Å
Se ×1; neighbours 3 O at 1.61–1.80 Å
Se ×1; neighbours 3 O at 1.61–1.80 Å
Se ×1; neighbours 3 O at 1.61–1.80 Å
Se ×1; neighbours 3 O at 1.66–1.77 Å
Se ×1; neighbours 3 O at 1.66–1.77 Å
Se ×1; neighbours 3 O at 1.66–1.77 Å
Se ×1; neighbours 3 O at 1.66–1.77 Å
O ×1; neighbours 1 H at 0.97 Å, 1 Se at 1.80 Å, 1 Rb at 3.04 Å
O ×1; neighbours 1 H at 0.97 Å, 1 Se at 1.80 Å, 1 Rb at 3.03 Å
O ×1; neighbours 1 H at 0.97 Å, 1 Se at 1.80 Å, 1 Rb at 3.03 Å
O ×1; neighbours 1 H at 0.97 Å, 1 Se at 1.80 Å, 1 Rb at 3.04 Å
O ×1; neighbours 1 Se at 1.66 Å, 1 Rb at 2.85 Å
O ×1; neighbours 1 Se at 1.66 Å, 1 Rb at 2.85 Å
O ×1; neighbours 1 Se at 1.66 Å, 1 Rb at 2.85 Å
O ×1; neighbours 1 Se at 1.66 Å, 1 Rb at 2.85 Å
O ×1; neighbours 1 H at 1.01 Å, 1 Se at 1.75 Å, 1 Rb at 3.04 Å
O ×1; neighbours 1 H at 1.01 Å, 1 Se at 1.75 Å, 1 Rb at 3.04 Å
O ×1; neighbours 1 H at 1.01 Å, 1 Se at 1.75 Å, 1 Rb at 3.04 Å
O ×1; neighbours 1 H at 1.01 Å, 1 Se at 1.75 Å, 1 Rb at 3.04 Å
O ×1; neighbours 1 Se at 1.67 Å, 2 Rb at 2.91–3.62 Å
O ×1; neighbours 1 Se at 1.67 Å, 2 Rb at 2.91–3.61 Å
O ×1; neighbours 1 Se at 1.67 Å, 2 Rb at 2.91–3.61 Å
O ×1; neighbours 1 Se at 1.67 Å, 2 Rb at 2.91–3.62 Å
O ×1; neighbours 1 Se at 1.61 Å, 1 Rb at 2.80 Å
O ×1; neighbours 1 Se at 1.61 Å, 1 Rb at 2.80 Å
O ×1; neighbours 1 Se at 1.61 Å, 1 Rb at 2.80 Å
O ×1; neighbours 1 Se at 1.61 Å, 1 Rb at 2.80 Å
O ×1; neighbours 1 H at 1.01 Å, 1 Se at 1.77 Å, 1 Rb at 2.85 Å
O ×1; neighbours 1 H at 1.01 Å, 1 Se at 1.77 Å, 1 Rb at 2.85 Å
O ×1; neighbours 1 H at 1.01 Å, 1 Se at 1.77 Å, 1 Rb at 2.85 Å
O ×1; neighbours 1 H at 1.01 Å, 1 Se at 1.77 Å, 1 Rb at 2.85 Å
Volume 230.9 Å³ per formula unit, formation energy -311 kcal/mol

### LiV3O6
Space group P1 (No. 1), 10 atoms in the conventional cell
Cell: a = 4.867 Å, b = 4.962 Å, c = 5.328 Å, α = 62.91 °, β = 89.84 °, γ = 61.35 °
Li ×1; neighbours 6 O at 1.97–2.34 Å
V ×1; neighbours 6 O at 1.76–2.14 Å, 2 V at 2.76–2.79 Å
V ×1; neighbours 6 O at 1.92–2.09 Å, 1 V at 2.76 Å
V ×1; neighbours 6 O at 1.76–2.12 Å, 1 V at 2.79 Å
O ×1; neighbours 3 V at 1.76–2.12 Å, 1 Li at 2.29 Å
O ×1; neighbours 3 V at 1.86–2.00 Å, 1 Li at 2.34 Å
O ×1; neighbours 3 V at 1.92–1.99 Å, 1 Li at 2.19 Å
O ×1; neighbours 3 V at 1.76–2.14 Å, 1 Li at 2.02 Å
O ×1; neighbours 3 V at 1.93–1.98 Å, 1 Li at 2.01 Å
O ×1; neighbours 3 V at 1.87–2.05 Å, 1 Li at 1.97 Å
Volume 96.6 Å³ per formula unit, formation energy -577 kcal/mol

### Ca3SiBr2
Space group Cm (No. 8), 12 atoms in the conventional cell
Cell: a = 8.251 Å, b = 3.778 Å, c = 12.225 Å, β = 108.31 °
Ca ×2; neighbours 6 Br at 2.93–3.08 Å
Ca ×2; neighbours 3 Si at 2.94–3.00 Å, 2 Br at 3.17 Å
Ca ×2; neighbours 3 Si at 2.94–3.00 Å, 2 Br at 3.15 Å
Si ×2; neighbours 6 Ca at 2.94–3.00 Å
Br ×2; neighbours 5 Ca at 2.93–3.15 Å
Br ×2; neighbours 5 Ca at 2.94–3.17 Å
Volume 180.9 Å³ per formula unit, formation energy -146 kcal/mol

### HAs3O6
Space group Pc (No. 7), 40 atoms in the conventional cell
Cell: a = 13.152 Å, b = 4.674 Å, c = 9.322 Å, β = 109.40 °
As ×2; neighbours 3 O at 1.77–1.80 Å
As ×2; neighbours 3 O at 1.77–1.83 Å
As ×2; neighbours 3 O at 1.77–1.86 Å
As ×2; neighbours 3 O at 1.77–1.81 Å
As ×2; neighbours 4 O at 1.63–1.72 Å
As ×2; neighbours 4 O at 1.62–1.71 Å
H ×2; neighbours 1 O at 0.99 Å
H ×2; neighbours 1 O at 0.99 Å
O ×2; neighbours 2 As at 1.77–1.79 Å
O ×2; neighbours 2 As at 1.77 Å
O ×2; neighbours 1 H at 0.99 Å, 1 As at 1.71 Å
O ×2; neighbours 2 As at 1.71–1.83 Å
O ×2; neighbours 2 As at 1.72–1.81 Å
O ×2; neighbours 2 As at 1.70–1.81 Å
O ×2; neighbours 2 As at 1.77–1.79 Å
O ×2; neighbours 1 H at 0.99 Å, 1 As at 1.77 Å
O ×2; neighbours 1 As at 1.63 Å
O ×2; neighbours 2 As at 1.71–1.80 Å
O ×2; neighbours 2 As at 1.70–1.86 Å
O ×2; neighbours 1 As at 1.62 Å
Volume 135.1 Å³ per formula unit, formation energy -298 kcal/mol